Polymorphs of CrC (calculated, ±1.3 kJ/mol)

A) Fm-3m, 17.1 Å³ per formula unit, relative energy 25.5 kJ/mol
   Cr: 6 C at 2.05 Å, 12 Cr at 2.89 Å
   C: 6 Cr at 2.05 Å
B) P-6m2, 16.6 Å³ per formula unit, relative energy 0.0 kJ/mol
   Cr: 6 C at 2.04 Å, 8 Cr at 2.63–2.70 Å
   C: 6 Cr at 2.04 Å

Polymorphs of CrCo3 (±3 kJ/mol)

1) P-6m2, 43.7 Å³ per formula unit, relative energy 23.5 kJ/mol
   Cr: 6 Co at 2.49 Å, 6 Cr at 2.50 Å
   Co: 12 Co at 2.47–2.50 Å
   Co: 9 Co at 2.47–2.50 Å, 3 Cr at 2.49 Å

2) P6_3/mmc, 42.7 Å³ per formula unit, relative energy 0.0 kJ/mol
   Cr: 12 Co at 2.46–2.49 Å
   Co: 8 Co at 2.45–2.51 Å, 4 Cr at 2.46–2.49 Å

3) Pm-3m, 42.9 Å³ per formula unit, relative energy 11.9 kJ/mol
   Cr: 12 Co at 2.48 Å
   Co: 8 Co at 2.48 Å, 4 Cr at 2.48 Å

Polymorphs of CrF3 (±0.6 kcal/mol)

1) R-3c, 46.3 Å³ per formula unit, relative energy 0.0 kcal/mol
   Cr: 6 F at 1.90 Å
   F: 2 Cr at 1.90 Å
2) C2/c, 52.9 Å³ per formula unit, relative energy 21.4 kcal/mol
   Cr: 6 F at 1.92 Å
   F: 2 Cr at 1.92 Å
   F: 2 Cr at 1.92 Å